# Relaxed crystal structures (computed, ±0.05 eV per atom)

Cs5As5Se9
Space group Pnma (No. 62), 76 atoms in the conventional cell
Cell: a = 7.873 Å, b = 26.798 Å, c = 12.219 Å
Cs ×4 at 0.0294 0.7500 0.3620; neighbours 7 Se at 3.57–3.92 Å
Cs ×8 at 0.0246 0.6501 0.7156; neighbours 8 Se at 3.50–3.89 Å
Cs ×8 at 0.0575 0.5545 0.3645; neighbours 8 Se at 3.67–4.69 Å
As ×8 at 0.9744 0.4893 0.0972; neighbours 2 Se at 2.33–2.42 Å, 1 As at 2.48 Å
As ×8 at 0.9855 0.3822 0.9150; neighbours 3 Se at 2.31–2.46 Å
As ×4 at 0.9133 0.2500 0.9768; neighbours 3 Se at 2.32–2.43 Å
Se ×8 at 0.8007 0.4176 0.0532; neighbours 2 As at 2.42 Å, 4 Cs at 3.63–4.26 Å
Se ×8 at 0.2366 0.4552 0.1432; neighbours 1 As at 2.33 Å, 5 Cs at 3.50–4.05 Å
Se ×8 at 0.7760 0.3456 0.8100; neighbours 1 As at 2.31 Å, 4 Cs at 3.57–3.81 Å
Se ×8 at 0.1255 0.3137 0.0138; neighbours 2 As at 2.43–2.46 Å, 4 Cs at 3.64–4.69 Å
Se ×4 at 0.7414 0.2500 0.1315; neighbours 1 As at 2.32 Å, 5 Cs at 3.55–3.92 Å
Volume 644.5 Å³ per formula unit, formation energy −14.61 eV per formula unit

Cs5SiAs3
Space group Pnma (No. 62), 36 atoms in the conventional cell
Cell: a = 14.313 Å, b = 5.970 Å, c = 15.682 Å
Cs ×4 at 0.6459 0.7500 0.9511; neighbours 6 As at 3.60–4.26 Å, 13 Cs at 3.68–5.97 Å, 2 Si at 3.87 Å
Cs ×4 at 0.7803 0.2500 0.7040; neighbours 5 As at 3.55–3.89 Å, 2 Si at 3.72 Å, 11 Cs at 3.72–5.97 Å
Cs ×4 at 0.9346 0.7500 0.0478; neighbours 5 As at 3.68–3.95 Å, 11 Cs at 3.75–5.97 Å, 2 Si at 3.90 Å
Cs ×4 at 0.9479 0.7500 0.3437; neighbours 14 Cs at 3.68–5.97 Å, 6 As at 3.87–4.12 Å
Cs ×4 at 0.3789 0.7500 0.6861; neighbours 5 As at 3.57–4.08 Å, 13 Cs at 3.72–5.97 Å, 1 Si at 4.35 Å
Si ×4 at 0.7395 0.7500 0.5675; neighbours 3 As at 2.29–2.31 Å, 7 Cs at 3.72–4.35 Å
As ×4 at 0.3981 0.7500 0.9128; neighbours 1 Si at 2.29 Å, 9 Cs at 3.57–3.89 Å
As ×4 at 0.8652 0.2500 0.1794; neighbours 1 Si at 2.31 Å, 9 Cs at 3.66–4.26 Å
As ×4 at 0.6905 0.7500 0.4286; neighbours 1 Si at 2.29 Å, 9 Cs at 3.55–3.95 Å
Volume 335.0 Å³ per formula unit, formation energy −5.09 eV per formula unit

CsZn4As3
Space group P4/mmm (No. 123), 8 atoms in the conventional cell
Cell: a = 4.173 Å, c = 10.503 Å
Cs ×1 at 0.5000 0.5000 0.5000; neighbours 8 As at 3.71 Å, 8 Cs at 4.17–5.90 Å, 8 Zn at 4.18 Å
Zn ×4 at 0.0000 0.5000 0.8446; neighbours 4 As at 2.49–2.65 Å, 4 Zn at 2.95 Å, 2 Cs at 4.18 Å
As ×2 at 0.0000 0.0000 0.7144; neighbours 4 Zn at 2.49 Å, 4 Cs at 3.71 Å
As ×1 at 0.5000 0.5000 0.0000; neighbours 8 Zn at 2.65 Å
Volume 182.9 Å³ per formula unit, formation energy −3.37 eV per formula unit

CuAs2
Space group I4/mcm (No. 140), 12 atoms in the conventional cell
Cell: a = 6.142 Å, c = 5.233 Å
Cu ×4 at 0.0000 0.0000 0.7500; neighbours 2 Cu at 2.62 Å, 8 As at 2.70 Å
As ×8 at 0.1421 0.6421 0.5000; neighbours 1 As at 2.47 Å, 4 Cu at 2.70 Å
Volume 49.4 Å³ per formula unit, formation energy 0.71 eV per formula unit

CuAs2
Space group Pnnm (No. 58), 6 atoms in the conventional cell
Cell: a = 4.637 Å, b = 6.008 Å, c = 3.803 Å
Cu ×2 at 0.5000 0.0000 0.0000; neighbours 6 As at 2.44–2.46 Å
As ×4 at 0.2927 0.3730 0.0000; neighbours 3 Cu at 2.44–2.46 Å, 1 As at 2.45 Å
Volume 53.0 Å³ per formula unit, formation energy 0.27 eV per formula unit

Cu2As3
Space group P-3m1 (No. 164), 5 atoms in the conventional cell
Cell: a = 3.884 Å, c = 6.443 Å
Cu ×2 at 0.3333 0.6667 0.8160; neighbours 7 As at 2.54–2.82 Å, 3 Cu at 3.26 Å
As ×1 at 0.0000 0.0000 0.0000; neighbours 6 Cu at 2.54 Å
As ×2 at 0.3333 0.6667 0.3787; neighbours 4 Cu at 2.57–2.82 Å, 3 As at 2.73 Å
Volume 84.2 Å³ per formula unit, formation energy 0.95 eV per formula unit

---

Cu3As
Space group Pm-3m (No. 221), 4 atoms in the conventional cell
Cell: a = 3.712 Å
Cu ×3 at 0.0000 0.5000 0.5000; neighbours 8 Cu at 2.62 Å, 4 As at 2.62 Å
As ×1 at 0.0000 0.0000 0.0000; neighbours 12 Cu at 2.62 Å
Volume 51.2 Å³ per formula unit, formation energy -0.12 eV per formula unit

Cu3As4
Space group P-1 (No. 2), 14 atoms in the conventional cell
Cell: a = 4.089 Å, b = 5.819 Å, c = 10.719 Å, α = 80.95 °, β = 89.21 °, γ = 76.97 °
Cu ×2 at 0.6001 0.6818 0.8953; neighbours 5 As at 2.42–2.78 Å, 4 Cu at 2.53–3.07 Å
Cu ×2 at 0.5593 0.7110 0.1351; neighbours 4 As at 2.41–2.89 Å, 3 Cu at 2.58–2.60 Å
Cu ×2 at 0.6536 0.5527 0.6799; neighbours 5 As at 2.38–3.10 Å, 2 Cu at 2.53–2.58 Å
As ×2 at 0.0968 0.7686 0.7566; neighbours 5 Cu at 2.47–2.89 Å, 2 As at 2.53–2.68 Å
As ×2 at 0.8840 0.7966 0.3007; neighbours 2 Cu at 2.41–2.43 Å, 2 As at 2.44–2.53 Å
As ×2 at 0.0527 0.7781 0.0051; neighbours 5 Cu at 2.42–2.78 Å, 2 As at 2.51–2.68 Å
As ×2 at 0.4867 0.1953 0.5187; neighbours 2 As at 2.35–2.44 Å, 2 Cu at 2.38–3.10 Å
Volume 122.7 Å³ per formula unit, formation energy 0.69 eV per formula unit

Cu5As2
Space group C2/m (No. 12), 28 atoms in the conventional cell
Cell: a = 12.900 Å, b = 5.434 Å, c = 6.033 Å, β = 117.65 °
Cu ×4 at 0.1237 0.5000 0.3355; neighbours 5 As at 2.53–2.83 Å, 6 Cu at 2.62–2.67 Å
Cu ×4 at 0.4128 0.5000 0.0782; neighbours 4 As at 2.48–2.73 Å, 7 Cu at 2.62–2.82 Å
Cu ×8 at 0.2289 0.7480 0.7649; neighbours 4 As at 2.50–2.67 Å, 8 Cu at 2.62–2.78 Å
Cu ×4 at 0.0000 0.2481 0.5000; neighbours 4 As at 2.54 Å, 8 Cu at 2.62–2.74 Å
As ×4 at 0.3698 0.5000 0.6320; neighbours 11 Cu at 2.48–2.83 Å
As ×4 at 0.1042 0.5000 0.8991; neighbours 10 Cu at 2.50–2.73 Å
Volume 93.6 Å³ per formula unit, formation energy -0.28 eV per formula unit